# Crystal structures (calculated, machine-learned potential, ±0.7 kcal/mol per atom)

Mg2Mn2Si3O12
Space group I4_1/acd (No. 142), 152 atoms in the conventional cell, origin choice 2
Cell: a = 11.428 Å, c = 11.538 Å
Mg ×16 at 0.2500 0.8707 0.5000
Mn ×16 at 0.0000 0.5000 0.0000
Si ×16 at 0.7500 0.3736 0.5000
Si ×8 at 0.5000 0.7500 0.3750
O ×32 at 0.2949 0.7817 0.0970
O ×32 at 0.5565 0.1491 0.5416
O ×32 at 0.3455 0.5306 0.4522
Volume 188.3 Å³ per formula unit, formation energy -1165 kcal/mol

CsS2O6F2
Space group C2/c (No. 15), 44 atoms in the conventional cell
Cell: a = 13.731 Å, b = 7.519 Å, c = 9.347 Å, β = 131.90 °
Cs ×4 at 0.0000 0.8790 0.7500
S ×8 at 0.6794 0.8299 0.7377
O ×8 at 0.5793 0.6997 0.6500
O ×8 at 0.7259 0.8751 0.6441
O ×8 at 0.7922 0.8054 0.9467
F ×8 at 0.1149 0.5042 0.7326
Volume 179.6 Å³ per formula unit, formation energy -413 kcal/mol